## Crystal structures of SmPO4 (calculated, machine-learned potential, ±7 meV/atom)

A) P6_222, 89.1 Å³ per formula unit, energy above the lowest 35 meV/atom
   Sm: 8 O at 2.36–2.52 Å
   P: 4 O at 1.53 Å
   O: 1 P at 1.53 Å, 2 Sm at 2.36–2.52 Å

B) P2_1/c, 70.5 Å³ per formula unit, energy above the lowest 0 meV/atom
   Sm: 10 O at 2.39–3.18 Å
   P: 4 O at 1.53–1.55 Å
   O: 1 P at 1.53 Å, 2 Sm at 2.39–2.45 Å
   O: 1 P at 1.53 Å, 3 Sm at 2.39–3.18 Å
   O: 1 P at 1.53 Å, 2 Sm at 2.40–2.45 Å
   O: 1 P at 1.55 Å, 3 Sm at 2.48–2.77 Å

C) I4_1/amd, 75.2 Å³ per formula unit, energy above the lowest 9 meV/atom
   Sm: 8 O at 2.37–2.43 Å
   P: 4 O at 1.54 Å
   O: 1 P at 1.54 Å, 2 Sm at 2.37–2.43 Å

---

## Crystal structures of SmPaO4 (±4 kJ/mol)

1) I4_1/amd, 78.6 Å³ per formula unit, energy above the lowest 0.0 kJ/mol
   Sm: 8 O at 2.38 Å
   Pa: 8 O at 2.29 Å
   O: 2 Pa at 2.29 Å, 2 Sm at 2.38 Å

2) P4/mmm, 78.5 Å³ per formula unit, energy above the lowest 1.2 kJ/mol
   Sm: 8 O at 2.38 Å
   Pa: 8 O at 2.29 Å
   O: 2 Pa at 2.29 Å, 2 Sm at 2.38 Å

---

## Crystal structures of SmPdGe (±1.9 kJ/mol)

a) Pnma, 59.0 Å³ per formula unit, energy above the lowest 0.0 kJ/mol; a = 21.208 Å, b = 4.413 Å, c = 7.565 Å
   Sm: 6 Pd at 2.96–3.23 Å, 6 Ge at 3.02–3.23 Å, 8 Sm at 3.56–4.93 Å
   Ge: 3 to 4 Pd at 2.55–2.85 Å, 6 Sm at 3.02–3.23 Å, 0 to 1 Ge at 2.73 Å
   Pd: 3 to 4 Ge at 2.55–2.85 Å, 6 Sm at 2.96–3.23 Å, 0 to 1 Pd at 3.04 Å

b) P-6m2, 60.1 Å³ per formula unit, energy above the lowest 11.4 kJ/mol; a = 4.406 Å, c = 3.575 Å
   Sm: 6 Ge at 3.11 Å, 6 Pd at 3.11 Å, 8 Sm at 3.58–4.41 Å
   Ge: 3 Pd at 2.54 Å, 6 Sm at 3.11 Å
   Pd: 3 Ge at 2.54 Å, 6 Sm at 3.11 Å

c) C2/m, 59.6 Å³ per formula unit, energy above the lowest 28.8 kJ/mol; a = 10.347 Å, b = 4.374 Å, c = 7.115 Å, β = 132.3 °
   Sm: 6 Pd at 3.04–3.21 Å, 6 Ge at 3.07–3.26 Å, 6 Sm at 3.47–4.37 Å
   Ge: 3 Pd at 2.52–2.76 Å, 1 Ge at 2.56 Å, 6 Sm at 3.07–3.26 Å
   Pd: 3 Ge at 2.52–2.76 Å, 1 Pd at 2.86 Å, 6 Sm at 3.04–3.21 Å